Relaxed crystal structure (calculated, ±0.05 eV/atom)

BaHg
Space group Pm-3m (No. 221), 2 atoms in the conventional cell
Cell: a = 4.106 Å
Ba ×1 at 0.0000 0.0000 0.0000; neighbours 8 Hg at 3.56 Å, 6 Ba at 4.11 Å
Hg ×1 at 0.5000 0.5000 0.5000; neighbours 8 Ba at 3.56 Å
Volume 69.2 Å³ per formula unit, formation energy -0.603 eV/atom
Same arrangement of atoms: DyAl, SmZn, GdAl, CeCd